Relaxed crystal structure (calculated, from a machine-learned potential, ±3 kJ/mol per atom)

### Li2Bi2B2O7
Space group P1 (No. 1), 39 atoms in the conventional cell
Cell: a = 7.888 Å, b = 8.186 Å, c = 8.318 Å, α = 89.80 °, β = 88.65 °, γ = 62.65 °
Li ×1 at 0.6660 0.7051 0.2486
Li ×1 at 0.9870 0.9789 0.2771
Li ×1 at 0.9860 0.9752 0.7304
Li ×1 at 0.6953 0.7117 0.8144
Li ×1 at 0.3338 0.3183 0.7267
Li ×1 at 0.3870 0.2978 0.1842
Bi ×1 at 0.3406 0.9473 0.0006
Bi ×1 at 0.2797 0.0236 0.4750
Bi ×1 at 0.0905 0.6070 0.0185
Bi ×1 at 0.0127 0.6935 0.5101
Bi ×1 at 0.6668 0.3369 0.4530
Bi ×1 at 0.6608 0.4202 0.9691
B ×1 at 0.6245 0.0016 0.6934
B ×1 at 0.3515 0.6520 0.7442
B ×1 at 0.9777 0.3247 0.7645
B ×1 at 0.0002 0.3453 0.2545
B ×1 at 0.3578 0.6592 0.2919
B ×1 at 0.6652 0.0071 0.2700
O ×1 at 0.2348 0.8121 0.8288
O ×1 at 0.4903 0.9858 0.7926
O ×1 at 0.4460 0.7397 0.3755
O ×1 at 0.8109 0.8545 0.7026
O ×1 at 0.8070 0.8330 0.2932
O ×1 at 0.5487 0.5721 0.7490
O ×1 at 0.5842 0.7120 0.0347
O ×1 at 0.0586 0.9259 0.5035
O ×1 at 0.9147 0.4735 0.8740
O ×1 at 0.8075 0.4464 0.2666
O ×1 at 0.2129 0.7548 0.1860
O ×1 at 0.1157 0.4212 0.2077
O ×1 at 0.2677 0.5685 0.6581
O ×1 at 0.8882 0.2158 0.7899
O ×1 at 0.0815 0.1593 0.2906
O ×1 at 0.1080 0.2995 0.6466
O ×1 at 0.4154 0.4746 0.3159
O ×1 at 0.3598 0.4043 0.9615
O ×1 at 0.4793 0.0476 0.2438
O ×1 at 0.5660 0.1467 0.5929
O ×1 at 0.7196 0.1473 0.2603
Volume 159.0 Å³ per formula unit, formation energy -2543 kJ/mol


Mg14BiBO16 polymorphs (±20 kJ/mol)

1) Cm, 320.0 Å³ per formula unit, energy above the lowest 360.6 kJ/mol
   Mg: 5 to 6 O at 1.98–2.35 Å
   Bi: 6 O at 2.14–2.32 Å
   B: 1 O at 1.33 Å
   O: 2 to 6 Mg at 1.98–2.35 Å, 0 to 2 Bi at 2.14–2.32 Å, 0 to 1 B at 1.33 Å
2) Pm, 317.8 Å³ per formula unit, energy above the lowest 0.0 kJ/mol
   Mg: 5 to 6 O at 1.95–2.56 Å
   Bi: 4 O at 2.16–2.48 Å
   B: 3 O at 1.37–1.41 Å
   O: 3 to 6 Mg at 1.95–2.56 Å, 0 to 2 Bi at 2.16–2.48 Å, 0 to 1 B at 1.37–1.41 Å


Relaxed crystal structures (±0.07 eV per atom)

Bi4BPO10
Space group Pbca (No. 61), 128 atoms in the conventional cell
Cell: a = 5.483 Å, b = 14.033 Å, c = 22.337 Å
Bi ×8 at 0.5576 0.2871 0.3071; neighbours 6 O at 2.16–2.62 Å
Bi ×8 at 0.0631 0.2624 0.4149; neighbours 5 O at 2.11–2.43 Å
Bi ×8 at 0.9588 0.9579 0.4254; neighbours 6 O at 2.12–2.89 Å
Bi ×8 at 0.4388 0.9784 0.3069; neighbours 8 O at 2.25–2.70 Å
B ×8 at 0.9486 0.1124 0.3105; neighbours 3 O at 1.36–1.39 Å
P ×8 at 0.5063 0.1221 0.4540; neighbours 4 O at 1.53–1.56 Å
O ×8 at 0.7370 0.8678 0.3722; neighbours 4 Bi at 2.12–2.68 Å
O ×8 at 0.2278 0.8660 0.3694; neighbours 4 Bi at 2.11–2.40 Å
O ×8 at 0.7935 0.3814 0.2498; neighbours 4 Bi at 2.25–2.37 Å
O ×8 at 0.2628 0.1044 0.4853; neighbours 1 P at 1.53 Å, 1 Bi at 2.49 Å
O ×8 at 0.4601 0.2069 0.4105; neighbours 1 P at 1.56 Å, 2 Bi at 2.31–2.62 Å
O ×8 at 0.5918 0.0370 0.4159; neighbours 1 P at 1.54 Å, 2 Bi at 2.31–2.70 Å
O ×8 at 0.7080 0.1476 0.4991; neighbours 1 P at 1.54 Å, 2 Bi at 2.43–2.89 Å
O ×8 at 0.7938 0.0822 0.2666; neighbours 1 B at 1.36 Å, 2 Bi at 2.34–2.59 Å
O ×8 at 0.9737 0.2094 0.3211; neighbours 1 B at 1.39 Å, 2 Bi at 2.28–2.55 Å
O ×8 at 0.0688 0.0479 0.3476; neighbours 1 B at 1.39 Å, 2 Bi at 2.23–2.43 Å
Volume 214.8 Å³ per formula unit, formation energy -28.76 eV per formula unit

Sn3Te2Se
Space group P-3m1 (No. 164), 6 atoms in the conventional cell
Cell: a = 4.372 Å, c = 10.663 Å
Sn ×1 at 0.0000 0.0000 0.0000; neighbours 6 Te at 3.13 Å
Sn ×2 at 0.3333 0.6667 0.6519; neighbours 3 Se at 3.00 Å, 3 Te at 3.13 Å
Te ×2 at 0.3333 0.6667 0.1738; neighbours 6 Sn at 3.13 Å
Se ×1 at 0.0000 0.0000 0.5000; neighbours 6 Sn at 3.00 Å
Volume 176.5 Å³ per formula unit, formation energy -2.05 eV per formula unit
Same arrangement of atoms: In3SbTe2, LiFe2O3, LiHo2O3, LiCe2O3

NaV8O20
Space group P1 (No. 1), 87 atoms in the conventional cell
Cell: a = 9.352 Å, b = 10.528 Å, c = 11.806 Å, α = 66.79 °, β = 84.95 °, γ = 76.49 °
Na: neighbours 7 O at 2.38–2.64 Å
V: neighbours 6 O at 1.57–2.71 Å
O: neighbours 1 to 4 V at 1.57–2.71 Å, 0 to 2 Na at 2.38–2.64 Å
Volume 346.3 Å³ per formula unit, formation energy -68.85 eV per formula unit

Mg6TiV
Space group Amm2 (No. 38), 16 atoms in the conventional cell
Cell: a = 4.967 Å, b = 6.095 Å, c = 10.859 Å
Mg ×4 at 0.5000 0.2514 0.4199; neighbours 8 Mg at 3.03–3.10 Å, 2 V at 3.10–3.12 Å, 2 Ti at 3.11–3.12 Å
Mg ×4 at 0.0000 0.7515 0.0873; neighbours 8 Mg at 2.98–3.25 Å, 2 V at 3.04 Å, 2 Ti at 3.05 Å
Mg ×2 at 0.0000 0.0000 0.3232; neighbours 10 Mg at 2.98–3.25 Å, 2 V at 2.99 Å
Mg ×2 at 0.0000 0.5000 0.3249; neighbours 10 Mg at 3.00–3.23 Å, 2 Ti at 3.01 Å
Ti ×2 at 0.5000 0.5000 0.1686; neighbours 10 Mg at 3.01–3.12 Å, 2 V at 3.05 Å
V ×2 at 0.5000 0.0000 0.1691; neighbours 10 Mg at 2.99–3.12 Å, 2 Ti at 3.05 Å
Volume 164.4 Å³ per formula unit, formation energy 1.88 eV per formula unit

CaCu2Bi2O8
Space group P2_1/c (No. 14), 52 atoms in the conventional cell
Cell: a = 6.281 Å, b = 8.679 Å, c = 14.337 Å, β = 99.20 °
Ca ×4 at 0.3247 0.1832 0.5248; neighbours 8 O at 2.30–3.15 Å
Cu ×4 at 0.7397 0.1881 0.4100; neighbours 4 O at 1.80–1.90 Å
Cu ×4 at 0.1107 0.0323 0.1280; neighbours 4 O at 1.80–1.88 Å
Bi ×4 at 0.4174 0.4270 0.3170; neighbours 5 O at 1.99–2.25 Å
Bi ×4 at 0.9092 0.0879 0.6415; neighbours 4 O at 2.10–2.45 Å
O ×4 at 0.4488 0.2783 0.8843; neighbours 1 Cu at 1.83 Å, 1 Bi at 2.02 Å, 1 Ca at 2.30 Å
O ×4 at 0.8344 0.9582 0.1116; neighbours 1 Cu at 1.83 Å, 1 Bi at 2.04 Å, 1 Ca at 3.15 Å
O ×4 at 0.3202 0.5876 0.9839; neighbours 1 Cu at 1.84 Å, 1 Bi at 2.12 Å, 2 Ca at 2.40–2.42 Å
O ×4 at 0.3885 0.1073 0.1326; neighbours 1 Cu at 1.85 Å, 1 Bi at 2.04 Å, 1 Ca at 2.38 Å
O ×4 at 0.9874 0.8819 0.5786; neighbours 1 Cu at 1.80 Å, 1 Bi at 2.10 Å, 1 Ca at 2.33 Å
O ×4 at 0.2396 0.8484 0.1786; neighbours 2 Cu at 1.88–1.90 Å, 1 Bi at 2.25 Å
O ×4 at 0.6992 0.5583 0.8199; neighbours 2 Bi at 1.99–2.45 Å, 1 Ca at 2.50 Å
O ×4 at 0.0159 0.2134 0.0753; neighbours 1 Cu at 1.80 Å, 1 Bi at 2.13 Å, 1 Ca at 2.35 Å
Volume 192.9 Å³ per formula unit, formation energy -13.99 eV per formula unit

LiCo2P2O8
Space group Pc (No. 7), 26 atoms in the conventional cell
Cell: a = 4.988 Å, b = 6.459 Å, c = 10.486 Å, β = 91.19 °
Li ×2 at 0.7418 0.7322 0.6629; neighbours 4 O at 1.90–2.16 Å
Co ×2 at 0.7438 0.9682 0.9146; neighbours 4 O at 1.92–1.97 Å
Co ×2 at 0.2453 0.4508 0.5887; neighbours 4 O at 1.81–1.89 Å
P ×2 at 0.2502 0.7222 0.8280; neighbours 4 O at 1.50–1.57 Å
P ×2 at 0.7492 0.2222 0.6752; neighbours 4 O at 1.50–1.57 Å
O ×2 at 0.1930 0.5333 0.9158; neighbours 1 P at 1.56 Å, 1 Co at 1.83 Å
O ×2 at 0.1177 0.9133 0.8793; neighbours 1 P at 1.50 Å, 1 Co at 1.94 Å
O ×2 at 0.6697 0.2094 0.8123; neighbours 1 P at 1.50 Å, 1 Co at 1.92 Å
O ×2 at 0.5526 0.7496 0.8179; neighbours 1 P at 1.52 Å, 1 Li at 1.90 Å, 1 Co at 1.97 Å
O ×2 at 0.0562 0.2450 0.6622; neighbours 1 P at 1.55 Å, 1 Co at 1.81 Å
O ×2 at 0.1330 0.6720 0.6919; neighbours 1 P at 1.57 Å, 1 Co at 1.88 Å, 1 Li at 2.01 Å
O ×2 at 0.6192 0.4212 0.6138; neighbours 1 P at 1.57 Å, 1 Co at 1.89 Å, 1 Li at 2.16 Å
O ×2 at 0.6699 0.0280 0.5975; neighbours 1 P at 1.54 Å, 1 Co at 1.96 Å, 1 Li at 2.06 Å
Volume 168.8 Å³ per formula unit, formation energy -26.78 eV per formula unit

MgTi4O8
Space group Cm (No. 8), 26 atoms in the conventional cell
Cell: a = 10.158 Å, b = 6.007 Å, c = 5.914 Å, β = 124.53 °
Mg ×2 at 0.4995 0.5000 0.9843; neighbours 4 O at 1.94 Å
Ti ×2 at 0.2452 0.0000 0.7562; neighbours 4 O at 1.80–1.94 Å
Ti ×2 at 0.6312 0.0000 0.9114; neighbours 6 O at 1.83–2.17 Å, 2 Ti at 2.83 Å
Ti ×4 at 0.3726 0.2578 0.3726; neighbours 6 O at 1.90–2.12 Å, 1 Ti at 2.83 Å
O ×4 at 0.6246 0.2524 0.6420; neighbours 3 Ti at 1.80–2.17 Å
O ×2 at 0.3623 0.0000 0.1338; neighbours 3 Ti at 1.84–2.06 Å
O ×2 at 0.3833 0.0000 0.6272; neighbours 4 Ti at 1.94–2.12 Å
O ×2 at 0.8646 0.0000 0.1206; neighbours 1 Mg at 1.94 Å, 3 Ti at 1.96–2.05 Å
O ×2 at 0.8803 0.0000 0.5867; neighbours 2 Ti at 1.90 Å, 1 Mg at 1.94 Å
O ×4 at 0.6308 0.2348 0.1089; neighbours 2 Ti at 1.83–2.03 Å, 1 Mg at 1.94 Å
Volume 148.6 Å³ per formula unit, formation energy -40.18 eV per formula unit

Pa3Sb
Space group Pm-3m (No. 221), 4 atoms in the conventional cell
Cell: a = 4.600 Å
Pa ×3 at 0.5000 0.0000 0.0000; neighbours 14 Pa at 3.25–4.60 Å, 4 Sb at 3.25 Å
Sb ×1 at 0.5000 0.5000 0.5000; neighbours 12 Pa at 3.25 Å
Volume 97.3 Å³ per formula unit, formation energy -1.88 eV per formula unit
Same arrangement of atoms: Ti3Ni, YbTh3, Ce3Tl, Y3P


Mg6BBi polymorphs (±7 meV/atom)

a) Pm, 179.6 Å³ per formula unit, relative energy 0 meV/atom
   Mg: 1 B at 2.40 Å, 6 Mg at 2.97–3.46 Å, 2 Bi at 2.97 Å
   Mg: 1 B at 2.33 Å, 6 Mg at 3.01–3.46 Å, 2 Bi at 3.13 Å
   Mg: 1 B at 2.35 Å, 6 Mg at 3.00–3.29 Å, 2 Bi at 3.10 Å
   Mg: 2 B at 2.46 Å, 6 Mg at 2.77–3.15 Å, 1 Bi at 3.37 Å
   Mg: 2 B at 2.62 Å, 8 Mg at 2.77–3.40 Å, 1 Bi at 3.17 Å
   Mg: 1 Bi at 2.93 Å, 6 Mg at 2.97–3.03 Å
   Bi: 9 Mg at 2.93–3.37 Å
   B: 7 Mg at 2.33–2.62 Å

b) Amm2, 168.4 Å³ per formula unit, relative energy 42 meV/atom
   Mg: 1 B at 2.45 Å, 8 Mg at 2.90–3.33 Å, 2 Bi at 3.21–3.31 Å
   Mg: 2 B at 2.70 Å, 7 Mg at 2.93–3.33 Å, 2 Bi at 3.47 Å
   Mg: 2 B at 2.48 Å, 6 Mg at 2.90–2.93 Å, 2 Bi at 3.10 Å
   Mg: 2 Bi at 2.98 Å, 6 Mg at 2.98–3.06 Å
   Bi: 12 Mg at 2.98–3.47 Å
   B: 8 Mg at 2.45–2.70 Å